Relaxed crystal structures (computed, from a machine-learned potential, ±0.05 eV/atom)

BaGe2P2
Space group P4_2mc (No. 105), 20 atoms in the conventional cell
Cell: a = 7.583 Å, c = 8.456 Å
Ba ×2 at 0.0000 0.5000 0.5256; neighbours 8 P at 3.38–3.46 Å, 4 Ge at 3.70–3.82 Å, 2 Ba at 3.80 Å
Ba ×2 at 0.0000 0.0000 0.5004; neighbours 8 P at 3.30–3.36 Å, 4 Ba at 3.80–4.23 Å, 4 Ge at 4.11 Å
Ge ×4 at 0.5000 0.1664 0.6140; neighbours 2 P at 2.32 Å, 2 Ge at 2.45–2.52 Å, 3 Ba at 3.70–4.11 Å
Ge ×4 at 0.5000 0.3323 0.3658; neighbours 2 P at 2.32 Å, 2 Ge at 2.45–2.54 Å, 1 Ba at 3.82 Å
P ×8 at 0.2474 0.2324 0.7567; neighbours 2 Ge at 2.32 Å, 4 Ba at 3.30–3.46 Å
Volume 121.6 Å³ per formula unit, formation energy -0.617 eV/atom

---

Sr2FeBiO6
Space group Fm-3m (No. 225), 40 atoms in the conventional cell
Cell: a = 8.056 Å
Sr ×8 at 0.2500 0.7500 0.2500; neighbours 12 O at 2.85 Å
Fe ×4 at 0.0000 0.0000 0.0000; neighbours 6 O at 1.98 Å
Bi ×4 at 0.5000 0.0000 0.0000; neighbours 6 O at 2.05 Å
O ×24 at 0.7540 0.5000 0.5000; neighbours 1 Fe at 1.98 Å, 1 Bi at 2.05 Å, 4 Sr at 2.85 Å
Volume 130.7 Å³ per formula unit, formation energy -2.124 eV/atom

---

Mg16Al12Sn
Space group I-43m (No. 217), 58 atoms in the conventional cell
Cell: a = 10.512 Å
Mg ×24 at 0.6427 0.3573 0.9574; neighbours 5 Al at 2.88–3.15 Å, 7 Mg at 3.04–3.16 Å
Mg ×8 at 0.8291 0.1709 0.1709; neighbours 3 Mg at 3.04 Å, 6 Al at 3.10 Å, 1 Sn at 3.11 Å
Al ×24 at 0.9083 0.0917 0.7215; neighbours 3 Al at 2.73–2.78 Å, 7 Mg at 2.88–3.15 Å, 1 Sn at 3.23 Å
Sn ×2 at 0.0000 0.0000 0.0000; neighbours 4 Mg at 3.11 Å, 12 Al at 3.23 Å
Volume 580.8 Å³ per formula unit, formation energy -0.011 eV/atom

---

TlSr2Cu2YO7
Space group P4/mmm (No. 123), 13 atoms in the conventional cell
Cell: a = 3.777 Å, c = 11.929 Å
Sr ×2 at 0.5000 0.5000 0.7921; neighbours 9 O at 2.48–2.78 Å
Y ×1 at 0.5000 0.5000 0.5000; neighbours 8 O at 2.37 Å
Tl ×1 at 0.0000 0.0000 0.0000; neighbours 6 O at 2.04–2.67 Å
Cu ×2 at 0.0000 0.0000 0.6365; neighbours 5 O at 1.90–2.29 Å
O ×4 at 0.5000 0.0000 0.6207; neighbours 2 Cu at 1.90 Å, 2 Y at 2.37 Å, 2 Sr at 2.78 Å
O ×2 at 0.0000 0.0000 0.8286; neighbours 1 Tl at 2.04 Å, 1 Cu at 2.29 Å, 4 Sr at 2.71 Å
O ×1 at 0.5000 0.5000 0.0000; neighbours 2 Sr at 2.48 Å, 4 Tl at 2.67 Å
Volume 170.2 Å³ per formula unit, formation energy -2.176 eV/atom

---

Yb4Rh
Space group P-1 (No. 2), 10 atoms in the conventional cell
Cell: a = 6.222 Å, b = 7.073 Å, c = 8.481 Å, α = 114.32 °, β = 111.32 °, γ = 90.14 °
Yb ×2 at 0.0742 0.8826 0.1480; neighbours 2 Rh at 2.88 Å, 11 Yb at 3.42–4.13 Å
Yb ×2 at 0.5733 0.2637 0.1488; neighbours 2 Rh at 2.88 Å, 11 Yb at 3.42–4.13 Å
Yb ×2 at 0.1644 0.5162 0.3307; neighbours 2 Rh at 3.00 Å, 12 Yb at 3.48–4.30 Å
Yb ×2 at 0.3347 0.1877 0.6684; neighbours 2 Rh at 3.00 Å, 12 Yb at 3.49–4.30 Å
Rh ×2 at 0.7494 0.5000 0.0000; neighbours 8 Yb at 2.88–3.00 Å, 2 Rh at 3.10–3.12 Å
Volume 155.9 Å³ per formula unit, formation energy -0.231 eV/atom

---

Pr2Rh3Ge
Space group R-3m (No. 166), 18 atoms in the conventional cell
Cell: a = 5.613 Å, c = 11.917 Å
Pr ×6 at 0.6667 0.3333 0.7047; neighbours 9 Rh at 2.93–3.20 Å, 4 Pr at 3.06–3.37 Å, 3 Ge at 3.27 Å
Ge ×3 at 0.6667 0.3333 0.3333; neighbours 6 Rh at 2.56 Å, 6 Pr at 3.27 Å
Rh ×9 at 0.1667 0.3333 0.8333; neighbours 2 Ge at 2.56 Å, 4 Rh at 2.81 Å, 6 Pr at 2.93–3.20 Å
Volume 108.4 Å³ per formula unit, formation energy -0.885 eV/atom

---

Tb6Ge3Se14
Space group P3 (No. 143), 23 atoms in the conventional cell
Cell: a = 10.309 Å, c = 5.953 Å
Tb ×3 at 0.3092 0.1077 0.7542; neighbours 8 Se at 2.89–3.26 Å
Tb ×3 at 0.0260 0.5597 0.2485; neighbours 8 Se at 2.88–3.25 Å
Ge ×1 at 0.0000 0.0000 0.1706; neighbours 4 Se at 2.31–2.36 Å
Ge ×1 at 0.3333 0.6667 0.6641; neighbours 4 Se at 2.31–2.36 Å
Ge ×1 at 0.6667 0.3333 0.5187; neighbours 6 Se at 2.73–2.82 Å
Se ×1 at 0.0000 0.0000 0.5580; neighbours 1 Ge at 2.31 Å, 3 Tb at 3.04 Å
Se ×1 at 0.3333 0.6667 0.0523; neighbours 1 Ge at 2.31 Å, 3 Tb at 3.02 Å
Se ×3 at 0.1505 0.2382 0.0066; neighbours 1 Ge at 2.36 Å, 3 Tb at 2.91–3.08 Å
Se ×3 at 0.1822 0.4281 0.5022; neighbours 1 Ge at 2.36 Å, 3 Tb at 2.91–3.11 Å
Se ×3 at 0.4076 0.1728 0.2800; neighbours 1 Ge at 2.73 Å, 4 Tb at 2.88–3.26 Å
Se ×3 at 0.9293 0.4978 0.7746; neighbours 1 Ge at 2.82 Å, 4 Tb at 2.89–3.25 Å
Volume 547.9 Å³ per formula unit, formation energy -1.513 eV/atom

---

Fe3SnC
Space group Pm-3m (No. 221), 5 atoms in the conventional cell
Cell: a = 3.846 Å
Fe ×3 at 0.0000 0.5000 0.0000; neighbours 2 C at 1.92 Å, 4 Sn at 2.72 Å, 8 Fe at 2.72 Å
Sn ×1 at 0.5000 0.5000 0.5000; neighbours 12 Fe at 2.72 Å
C ×1 at 0.0000 0.0000 0.0000; neighbours 6 Fe at 1.92 Å
Volume 56.9 Å³ per formula unit, formation energy 0.051 eV/atom